# Crystal structures (computed, from a machine-learned potential, ±0.05 eV per atom)

### Hf5GaSn3
Space group P6_3/mcm (No. 193), 18 atoms in the conventional cell
Cell: a = 8.542 Å, c = 5.788 Å
Hf ×6 at 0.7328 0.0000 0.2500; neighbours 2 Ga at 2.70 Å, 5 Sn at 2.94–3.07 Å, 10 Hf at 3.48–3.95 Å
Hf ×4 at 0.3333 0.6667 0.5000; neighbours 8 Hf at 2.89–3.48 Å, 6 Sn at 3.01 Å
Ga ×2 at 0.0000 0.0000 0.5000; neighbours 6 Hf at 2.70 Å, 2 Ga at 2.89 Å
Sn ×6 at 0.3885 0.0000 0.2500; neighbours 9 Hf at 2.94–3.07 Å, 2 Sn at 3.46 Å
Volume 182.9 Å³ per formula unit, formation energy -5.65 eV per formula unit
Same arrangement of atoms: Ti5CuSn3, Zr5CuPb3, Hf5NiSn3

### SrCaBe2Dy4O10
Space group P2_1 (No. 4), 36 atoms in the conventional cell
Cell: a = 6.331 Å, b = 6.986 Å, c = 9.245 Å, β = 90.38 °
Sr ×2 at 0.0821 0.5208 0.8251; neighbours 9 O at 2.44–2.77 Å
Ca ×2 at 0.5836 0.0163 0.6764; neighbours 9 O at 2.39–2.78 Å
Dy ×2 at 0.0969 0.2534 0.5215; neighbours 8 O at 2.23–2.78 Å
Dy ×2 at 0.4043 0.2524 0.0227; neighbours 8 O at 2.23–2.85 Å
Dy ×2 at 0.9245 0.4797 0.1783; neighbours 9 O at 2.32–2.87 Å
Dy ×2 at 0.4298 0.9682 0.3315; neighbours 9 O at 2.32–2.72 Å
Be ×2 at 0.6896 0.2530 0.3998; neighbours 4 O at 1.59–1.67 Å
Be ×2 at 0.8032 0.2496 0.8957; neighbours 4 O at 1.58–1.68 Å
O ×2 at 0.3238 0.9459 0.0807; neighbours 1 Be at 1.61 Å, 4 Dy at 2.27–2.87 Å, 1 Sr at 2.77 Å
O ×2 at 0.1995 0.5528 0.5689; neighbours 1 Be at 1.59 Å, 3 Dy at 2.23–2.58 Å, 1 Sr at 2.50 Å, 1 Ca at 2.67 Å
O ×2 at 0.6860 0.0552 0.9318; neighbours 1 Be at 1.58 Å, 3 Dy at 2.23–2.73 Å, 1 Ca at 2.46 Å, 1 Sr at 2.69 Å
O ×2 at 0.8156 0.4450 0.4374; neighbours 1 Be at 1.60 Å, 4 Dy at 2.26–2.65 Å, 1 Ca at 2.78 Å
O ×2 at 0.0221 0.2509 0.9895; neighbours 1 Be at 1.63 Å, 3 Dy at 2.44–2.47 Å, 2 Sr at 2.44 Å
O ×2 at 0.4741 0.2484 0.4918; neighbours 1 Be at 1.61 Å, 3 Dy at 2.32–2.47 Å, 2 Ca at 2.45 Å
O ×2 at 0.6319 0.2620 0.2229; neighbours 1 Be at 1.67 Å, 3 Dy at 2.34–2.62 Å, 1 Ca at 2.43 Å, 1 Sr at 2.52 Å
O ×2 at 0.8604 0.2417 0.7188; neighbours 1 Be at 1.68 Å, 3 Dy at 2.37–2.47 Å, 1 Ca at 2.39 Å, 1 Sr at 2.59 Å
O ×2 at 0.1616 0.2656 0.2811; neighbours 4 Dy at 2.26–2.85 Å, 1 Ca at 2.41 Å, 1 Sr at 2.50 Å
O ×2 at 0.3333 0.2392 0.7756; neighbours 4 Dy at 2.33–2.78 Å, 1 Ca at 2.41 Å, 1 Sr at 2.57 Å
Volume 204.4 Å³ per formula unit, formation energy -63.74 eV per formula unit

### MgSm2S4
Space group Pnma (No. 62), 28 atoms in the conventional cell
Cell: a = 12.779 Å, b = 3.889 Å, c = 13.463 Å
Sm ×4 at 0.1211 0.7500 0.0748; neighbours 6 S at 2.72–2.84 Å
Sm ×4 at 0.1335 0.7500 0.7067; neighbours 6 S at 2.68–2.88 Å
Mg ×4 at 0.1094 0.2500 0.4560; neighbours 5 S at 2.53–2.63 Å
S ×4 at 0.0046 0.2500 0.6152; neighbours 3 Mg at 2.53–2.61 Å, 2 Sm at 2.83 Å
S ×4 at 0.0247 0.7500 0.8851; neighbours 4 Sm at 2.75–2.84 Å
S ×4 at 0.2291 0.7500 0.2490; neighbours 3 Sm at 2.68–2.72 Å
S ×4 at 0.2668 0.2500 0.0150; neighbours 2 Mg at 2.63 Å, 3 Sm at 2.81–2.88 Å
Volume 167.3 Å³ per formula unit, formation energy -14.53 eV per formula unit

### Na8Mg3SnSi3S3O24
Space group P1 (No. 1), 126 atoms in the conventional cell
Cell: a = 8.912 Å, b = 8.920 Å, c = 21.649 Å, α = 89.81 °, β = 88.15 °, γ = 60.33 °
Na: neighbours 5 to 8 O at 2.19–3.04 Å
Mg: neighbours 5 to 6 O at 1.91–2.42 Å
Si: neighbours 4 O at 1.58–1.70 Å
Sn: neighbours 6 O at 1.96–2.25 Å
S: neighbours 4 O at 1.45–1.52 Å
O: neighbours 0 to 1 S at 1.45–1.52 Å, 0 to 2 Mg at 1.91–2.42 Å, 1 to 4 Na at 2.19–3.04 Å, 0 to 1 Si at 1.58–1.70 Å, 0 to 1 Sn at 1.96–2.25 Å
Volume 498.1 Å³ per formula unit, formation energy -100.67 eV per formula unit

### NaPNO8
Space group P-1 (No. 2), 22 atoms in the conventional cell
Cell: a = 4.988 Å, b = 7.610 Å, c = 8.626 Å, α = 109.46 °, β = 90.12 °, γ = 101.08 °
Na ×2 at 0.9241 0.1995 0.4229; neighbours 7 O at 2.35–2.69 Å
P ×2 at 0.5001 0.6023 0.2339; neighbours 4 O at 1.44–1.67 Å
N ×2 at 0.0152 0.0920 0.1103; neighbours 2 O at 1.35 Å
O ×2 at 0.2713 0.5136 0.1125; neighbours 1 P at 1.44 Å
O ×2 at 0.6854 0.4379 0.2239; neighbours 1 O at 1.33 Å, 1 P at 1.67 Å
O ×2 at 0.4192 0.6697 0.4183; neighbours 1 O at 1.45 Å, 1 P at 1.58 Å, 1 Na at 2.36 Å
O ×2 at 0.6958 0.7828 0.2149; neighbours 1 O at 1.42 Å, 1 P at 1.58 Å
O ×2 at 0.3849 0.1804 0.4623; neighbours 1 O at 1.45 Å, 2 Na at 2.36–2.69 Å
O ×2 at 0.8550 0.4812 0.3564; neighbours 1 O at 1.33 Å, 2 Na at 2.48–2.57 Å
O ×2 at 0.8911 0.8692 0.3523; neighbours 1 O at 1.42 Å, 2 Na at 2.35–2.39 Å
O ×2 at 0.8613 0.0526 0.9695; neighbours 2 N at 1.35 Å
Volume 151.1 Å³ per formula unit, formation energy -4.88 eV per formula unit

### RbCuSm2Se4
Space group Cmcm (No. 63), 32 atoms in the conventional cell
Cell: a = 4.169 Å, b = 14.293 Å, c = 14.388 Å
Rb ×4 at 0.0000 0.1100 0.2500; neighbours 8 Se at 3.30–3.93 Å
Sm ×8 at 0.5000 0.1341 0.5627; neighbours 6 Se at 2.85–2.97 Å
Cu ×4 at 0.5000 0.3382 0.2500; neighbours 4 Se at 2.46 Å
Se ×4 at 0.5000 0.0694 0.7500; neighbours 2 Cu at 2.47 Å, 2 Sm at 2.85 Å, 2 Rb at 3.30 Å
Se ×8 at 0.0000 0.2632 0.6115; neighbours 1 Cu at 2.46 Å, 3 Sm at 2.87–2.91 Å, 2 Rb at 3.41 Å
Se ×4 at 0.0000 0.0000 0.0000; neighbours 4 Sm at 2.97 Å, 2 Rb at 3.93 Å
Volume 214.3 Å³ per formula unit, formation energy -14.06 eV per formula unit

### PuSe2
Space group P4/nmm (No. 129), 6 atoms in the conventional cell, origin choice 2
Cell: a = 4.084 Å, c = 8.267 Å
Pu ×2 at 0.7500 0.7500 0.7273; neighbours 9 Se at 2.99–3.04 Å
Se ×2 at 0.7500 0.7500 0.3650; neighbours 5 Pu at 2.99 Å
Se ×2 at 0.7500 0.2500 0.0000; neighbours 4 Pu at 3.04 Å
Volume 69.0 Å³ per formula unit, formation energy -5.06 eV per formula unit
Same arrangement of atoms: HoS2, EuS2, PmS2, PrSe2

### Al9Fe2Si4O24
Space group Cm (No. 8), 78 atoms in the conventional cell
Cell: a = 7.800 Å, b = 16.501 Å, c = 5.612 Å, β = 90.69 °
Al ×4 at 0.4994 0.8248 0.4987; neighbours 6 O at 1.85–1.91 Å
Al ×4 at 0.4995 0.8239 0.0021; neighbours 6 O at 1.88–1.93 Å
Al ×2 at 0.5001 0.5000 0.4999; neighbours 6 O at 1.80–1.96 Å
Al ×4 at 0.7638 0.9144 0.7645; neighbours 6 O at 1.81–1.98 Å
Al ×4 at 0.2380 0.9113 0.2360; neighbours 6 O at 1.86–1.97 Å
Fe ×2 at 0.6190 0.0000 0.2428; neighbours 4 O at 1.88–2.02 Å
Fe ×2 at 0.8823 0.5000 0.7546; neighbours 4 O at 1.83–1.96 Å
Si ×4 at 0.8654 0.8360 0.2577; neighbours 4 O at 1.63 Å
Si ×4 at 0.1331 0.8338 0.7423; neighbours 4 O at 1.62–1.64 Å
O ×4 at 0.0013 0.9119 0.2681; neighbours 1 Si at 1.64 Å, 2 Al at 1.86–1.95 Å
O ×4 at 0.0020 0.9108 0.7315; neighbours 1 Si at 1.63 Å, 2 Al at 1.87–1.96 Å
O ×4 at 0.4744 0.8986 0.2513; neighbours 3 Al at 1.85–1.88 Å, 1 Fe at 2.02 Å
O ×4 at 0.5191 0.9021 0.7489; neighbours 3 Al at 1.90–1.93 Å, 1 Fe at 1.94 Å
O ×2 at 0.2713 0.5000 0.5355; neighbours 3 Al at 1.80–1.91 Å, 1 Fe at 2.02 Å
O ×2 at 0.7347 0.5000 0.4692; neighbours 3 Al at 1.84–1.96 Å, 1 Fe at 1.96 Å
O ×2 at 0.2496 0.5000 0.9642; neighbours 2 Al at 1.81 Å, 1 Fe at 1.88 Å
O ×2 at 0.7591 0.5000 0.0299; neighbours 1 Fe at 1.83 Å, 2 Al at 1.87 Å
O ×4 at 0.7423 0.8392 0.4899; neighbours 1 Si at 1.63 Å, 2 Al at 1.91–1.98 Å
O ×4 at 0.2562 0.8375 0.5111; neighbours 1 Si at 1.62 Å, 2 Al at 1.91–1.97 Å
O ×4 at 0.7446 0.8392 0.0182; neighbours 1 Si at 1.63 Å, 2 Al at 1.90–1.93 Å
O ×4 at 0.2536 0.8378 0.9810; neighbours 1 Si at 1.63 Å, 2 Al at 1.88–1.93 Å
O ×4 at 0.9781 0.7521 0.2506; neighbours 1 Si at 1.64 Å, 2 Al at 1.89 Å
O ×4 at 0.0210 0.7498 0.7498; neighbours 1 Si at 1.64 Å, 2 Al at 1.88 Å
Volume 361.1 Å³ per formula unit, formation energy -123.83 eV per formula unit